Bond lengths by coordination number (calculated, from a machine-learned potential)

bond       neighbours  average length, median (Å)  average length, middle 80% (Å)  crystals  example
Cr(III)–N  3           1.73                        1.73–1.82                       7         Sr9Cr2N8
Mn(III)–N  3           1.78                        1.73–2.05                       9         Ca3MnN3
Fe(III)–N  3           1.80                        1.74–1.86                       8         Ba3FeN3
Ni(III)–N  3           1.81                        1.79–1.81                       4         Sr3NiN3
Cu(III)–N  3           1.88                        1.86–1.89                       4         Ba3CuN3

* * *

Crystal structure (±1.2 kcal/mol per atom)

### Na6CrN4
Space group P4_2/nmc (No. 137), 22 atoms in the conventional cell, origin choice 2
Cell: a = 7.257 Å, c = 5.727 Å
Na ×4 at 0.2500 0.2500 0.3951
Na ×8 at 0.4563 0.9563 0.2500
Cr ×2 at 0.7500 0.2500 0.2500
N ×8 at 0.5415 0.2500 0.0816
Volume 150.8 Å³ per formula unit, formation energy -33 kcal/mol